Crystal structures (calculated, from a machine-learned potential, ±5 kJ/mol per atom)

### Pr6Ge3Se14
Space group P3 (No. 143), 23 atoms in the conventional cell
Cell: a = 10.582 Å, c = 5.991 Å
Pr ×3; neighbours 8 Se at 2.96–3.23 Å
Pr ×3; neighbours 8 Se at 2.96–3.21 Å
Ge ×1; neighbours 4 Se at 2.31–2.37 Å
Ge ×1; neighbours 4 Se at 2.31–2.36 Å
Ge ×1; neighbours 6 Se at 2.78–2.84 Å
Se ×1; neighbours 1 Ge at 2.31 Å, 3 Pr at 3.13 Å
Se ×1; neighbours 1 Ge at 2.31 Å, 3 Pr at 3.11 Å
Se ×3; neighbours 1 Ge at 2.37 Å, 3 Pr at 2.98–3.13 Å
Se ×3; neighbours 1 Ge at 2.36 Å, 3 Pr at 2.98–3.15 Å
Se ×3; neighbours 1 Ge at 2.78 Å, 4 Pr at 2.96–3.23 Å
Se ×3; neighbours 1 Ge at 2.84 Å, 4 Pr at 2.96–3.21 Å
Volume 580.9 Å³ per formula unit, formation energy -3491 kJ/mol

### Sr4MgMn2Ga2O11
Space group P1 (No. 1), 20 atoms in the conventional cell
Cell: a = 5.363 Å, b = 5.519 Å, c = 9.942 Å, α = 77.43 °, β = 79.15 °, γ = 85.98 °
Sr ×1; neighbours 7 O at 2.43–3.21 Å
Sr ×1; neighbours 7 O at 2.38–3.36 Å
Sr ×1; neighbours 8 O at 2.54–3.02 Å
Sr ×1; neighbours 8 O at 2.49–3.35 Å
Mg ×1; neighbours 5 O at 1.97–2.04 Å
Mn ×1; neighbours 5 O at 1.89–2.67 Å
Mn ×1; neighbours 5 O at 1.85–2.04 Å
Ga ×1; neighbours 4 O at 1.82–1.91 Å
Ga ×1; neighbours 4 O at 1.78–1.87 Å
O ×1; neighbours 1 Mn at 1.89 Å, 1 Mg at 2.02 Å, 3 Sr at 2.51–3.36 Å
O ×1; neighbours 1 Ga at 1.83 Å, 4 Sr at 2.46–3.21 Å
O ×1; neighbours 1 Ga at 1.82 Å, 4 Sr at 2.49–3.35 Å
O ×1; neighbours 1 Ga at 1.87 Å, 1 Mn at 1.98 Å, 4 Sr at 2.54–3.02 Å
O ×1; neighbours 2 Mn at 1.85–2.67 Å, 1 Mg at 1.97 Å, 2 Sr at 2.53 Å
O ×1; neighbours 2 Mn at 1.92–2.02 Å, 1 Mg at 2.02 Å, 2 Sr at 2.69–2.80 Å
O ×1; neighbours 2 Mn at 1.90–2.04 Å, 1 Mg at 2.04 Å, 2 Sr at 2.64–2.77 Å
O ×1; neighbours 2 Mn at 1.94–2.01 Å, 1 Mg at 2.00 Å, 1 Sr at 2.55 Å
O ×1; neighbours 2 Ga at 1.82–1.91 Å, 3 Sr at 2.51–2.81 Å
O ×1; neighbours 2 Ga at 1.81–1.89 Å, 2 Sr at 2.43–2.58 Å
O ×1; neighbours 1 Ga at 1.78 Å, 3 Sr at 2.38–2.65 Å
Volume 281.9 Å³ per formula unit, formation energy -4947 kJ/mol

### NaMnH3O3
Space group P4_2bc (No. 106), 64 atoms in the conventional cell
Cell: a = 11.163 Å, c = 5.685 Å
Na ×8; neighbours 5 O at 2.31–2.46 Å
Mn ×8; neighbours 4 O at 2.01–2.10 Å
H ×8; neighbours 1 O at 0.98 Å
H ×8; neighbours 1 O at 0.97 Å
H ×8; neighbours 1 O at 0.97 Å
O ×8; neighbours 1 H at 0.98 Å, 2 Mn at 2.05–2.06 Å, 1 Na at 2.36 Å
O ×8; neighbours 1 H at 0.97 Å, 1 Mn at 2.10 Å, 3 Na at 2.31–2.34 Å
O ×8; neighbours 1 H at 0.97 Å, 1 Mn at 2.01 Å, 1 Na at 2.46 Å
Volume 88.6 Å³ per formula unit, formation energy -1126 kJ/mol

### AlPO4
Space group P1 (No. 1), 72 atoms in the conventional cell
Cell: a = 8.144 Å, b = 13.381 Å, c = 13.515 Å, α = 61.71 °, β = 89.38 °, γ = 89.48 °
Al: neighbours 4 O at 1.65–1.99 Å
P: neighbours 4 O at 1.44–1.61 Å
O: neighbours 0 to 2 P at 1.44–1.61 Å, 0 to 2 Al at 1.65–1.99 Å
Volume 108.1 Å³ per formula unit, formation energy -1569 kJ/mol

### VOF3
Space group C2 (No. 5), 20 atoms in the conventional cell
Cell: a = 13.042 Å, b = 4.562 Å, c = 4.511 Å, β = 108.78 °
V ×4; neighbours 2 O at 1.60–2.25 Å, 4 F at 1.71–2.11 Å
O ×4; neighbours 2 V at 1.60–2.25 Å
F ×4; neighbours 1 V at 1.72 Å
F ×4; neighbours 2 V at 1.88–2.11 Å
F ×4; neighbours 1 V at 1.71 Å
Volume 63.5 Å³ per formula unit, formation energy -1251 kJ/mol

### Cu2La2I
Space group P6_3/mmc (No. 194), 10 atoms in the conventional cell
Cell: a = 4.239 Å, c = 17.183 Å
La ×4; neighbours 6 Cu at 3.07 Å, 3 I at 3.45 Å
Cu ×4; neighbours 3 Cu at 2.45 Å, 6 La at 3.07 Å
I ×2; neighbours 6 La at 3.45 Å
Volume 133.7 Å³ per formula unit, formation energy -303 kJ/mol

### Y3Al2Ga3O12
Space group Ia-3d (No. 230), 160 atoms in the conventional cell
Cell: a = 12.111 Å
Y ×24; neighbours 8 O at 2.32–2.42 Å
Al ×16; neighbours 6 O at 1.92 Å
Ga ×24; neighbours 4 O at 1.84 Å
O ×96; neighbours 1 Ga at 1.84 Å, 1 Al at 1.92 Å, 2 Y at 2.32–2.42 Å
Volume 222.0 Å³ per formula unit, formation energy -6361 kJ/mol

### LiCaMg14
Space group Amm2 (No. 38), 32 atoms in the conventional cell
Cell: a = 10.414 Å, b = 6.407 Å, c = 11.335 Å
Li ×2; neighbours 8 Mg at 3.13–3.25 Å, 2 Ca at 3.21 Å
Ca ×2; neighbours 2 Li at 3.21 Å, 10 Mg at 3.25–3.30 Å
Mg ×2; neighbours 12 Mg at 3.15–3.26 Å
Mg ×2; neighbours 12 Mg at 3.15–3.29 Å
Mg ×4; neighbours 8 Mg at 3.13–3.28 Å, 1 Li at 3.14 Å, 2 Ca at 3.25 Å
Mg ×4; neighbours 12 Mg at 3.13–3.29 Å
Mg ×8; neighbours 10 Mg at 3.15–3.30 Å, 1 Li at 3.25 Å, 1 Ca at 3.30 Å
Mg ×4; neighbours 11 Mg at 3.13–3.30 Å, 1 Ca at 3.25 Å
Mg ×4; neighbours 1 Li at 3.13 Å, 11 Mg at 3.18–3.28 Å
Volume 378.1 Å³ per formula unit, formation energy 14 kJ/mol